## Crystal structures (calculated, ±3 kJ/mol per atom)

### Rb3AlI6
Space group Fm-3m (No. 225), 40 atoms in the conventional cell
Cell: a = 12.132 Å
Rb ×8; neighbours 12 I at 4.30 Å
Rb ×4; neighbours 6 I at 3.34 Å
Al ×4; neighbours 6 I at 2.72 Å
I ×24; neighbours 1 Al at 2.72 Å, 5 Rb at 3.34–4.30 Å
Volume 446.4 Å³ per formula unit, formation energy -1211 kJ/mol

---

### Al3Te3I
Space group Pnma (No. 62), 28 atoms in the conventional cell
Cell: a = 11.186 Å, b = 4.073 Å, c = 19.674 Å
Al ×4; neighbours 1 I at 2.50 Å, 3 Te at 2.63 Å
Al ×4; neighbours 1 Al at 2.55 Å, 3 Te at 2.65–2.68 Å
Al ×4; neighbours 1 Al at 2.55 Å, 3 Te at 2.66 Å
Te ×4; neighbours 3 Al at 2.64–2.67 Å
Te ×4; neighbours 3 Al at 2.65 Å
Te ×4; neighbours 3 Al at 2.63–2.68 Å
I ×4; neighbours 1 Al at 2.50 Å
Volume 224.1 Å³ per formula unit, formation energy -402 kJ/mol

---

### AlTeI7
Space group Pc (No. 7), 18 atoms in the conventional cell
Cell: a = 7.139 Å, b = 7.162 Å, c = 15.804 Å, β = 102.71 °
Al ×2; neighbours 4 I at 2.52–2.55 Å
Te ×2; neighbours 3 I at 2.71–2.72 Å
I ×2; neighbours 1 Te at 2.71 Å
I ×2; neighbours 1 Te at 2.71 Å
I ×2; neighbours 1 Te at 2.72 Å
I ×2; neighbours 1 Al at 2.54 Å
I ×2; neighbours 1 Al at 2.55 Å
I ×2; neighbours 1 Al at 2.52 Å
I ×2; neighbours 1 Al at 2.54 Å
Volume 394.1 Å³ per formula unit, formation energy -355 kJ/mol

---

### TlAlI4
Space group P2_1/c (No. 14), 24 atoms in the conventional cell
Cell: a = 7.994 Å, b = 7.726 Å, c = 15.748 Å, β = 96.11 °
Al ×4; neighbours 4 I at 2.53 Å
Tl ×4; neighbours 8 I at 3.49–4.03 Å
I ×4; neighbours 1 Al at 2.54 Å, 2 Tl at 3.51–3.61 Å
I ×4; neighbours 1 Al at 2.54 Å, 2 Tl at 3.57–3.65 Å
I ×4; neighbours 1 Al at 2.54 Å, 2 Tl at 3.49–3.67 Å
I ×4; neighbours 1 Al at 2.53 Å, 2 Tl at 3.52–4.03 Å
Volume 241.8 Å³ per formula unit, formation energy -459 kJ/mol